Lowest-energy products of mixtures of solids, 0 K (calculated)

In2O3 + 2 PtO2 ⟶ In2Pt2O7
Formation energies (kJ/mol): In2O3 -928.7; PtO2 -165.6; In2Pt2O7 -1377.2.
ΔE = 1×(-1377.2) − 1×(-928.7) − 2×(-165.6) ≈ -117 ± 18 kJ/mol

CoF2 + Au: no products of lower energy found

CaSe + Ba ⟶ Ca + BaSe
Formation energies (kJ/mol): CaSe -447; Ba 0; Ca 0; BaSe -462.
ΔE = 1×(0) + 1×(-462) − 1×(-447) − 1×(0) = -15 ± 11 kJ/mol

CeN + Cr: no products of lower energy found

3 As2O5 + 15 Eu ⟶ Eu3As4 + 2 EuAs + 5 Eu2O3
Formation energies (kJ/mol): As2O5 -913; Eu 0; Eu3As4 -764; EuAs -245; Eu2O3 -1667.
ΔE = 1×(-764) + 2×(-245) + 5×(-1667) − 3×(-913) − 15×(0) = -6850 ± 70 kJ/mol

2 AuF3 + 3 Sr ⟶ 2 Au + 3 SrF2
Formation energies (kJ/mol): AuF3 -370.2; Sr 0.0; Au 0.0; SrF2 -1231.9.
ΔE = 2×(0.0) + 3×(-1231.9) − 2×(-370.2) − 3×(0.0) ≈ -2955 ± 20 kJ/mol

7 BiI3 + 6 Ta ⟶ 7 BiI + 2 Ta3I7
Formation energies (kJ/mol): BiI3 -153; Ta 0; BiI -53; Ta3I7 -539.
ΔE = 7×(-53) + 2×(-539) − 7×(-153) − 6×(0) = -378 ± 60 kJ/mol

SrTe + Ce: no products of lower energy found

---

Lu2S3 + Rh: no products of lower energy found
MgS + Tl2S: no products of lower energy found
MnTe + PbTe: no products of lower energy found
Rh2O3 + SrO = SrRh2O4   -18 ± 3 kcal/mol
SnF4 + RuF3: no products of lower energy found
SiS2 + SnS2: no products of lower energy found
EuCl3 + SbCl5: no products of lower energy found
TcCl4 + BaCl2: no products of lower energy found

---

MoCl4 + 2 Mn = Mo + 2 MnCl2
Formation energies (eV): MoCl4 −4.795; Mn 0.000; Mo 0.000; MnCl2 −5.122.
ΔE = 1×(0.000) + 2×(−5.122) − 1×(−4.795) − 2×(0.000) ≈ −5.45 ± 0.14 eV

WBr4 + 2 RbBr = Rb2WBr6
Formation energies (eV): WBr4 −2.59; RbBr −4.03; Rb2WBr6 −11.13.
ΔE = 1×(−11.13) − 1×(−2.59) − 2×(−4.03) = −0.48 ± 0.07 eV

BiCl3 + GdCl3: no products of lower energy found

EuCl3 + SnCl4: no products of lower energy found

2 GeS + Hf = 2 Ge + HfS2
Formation energies (eV): GeS −0.61; Hf 0.00; Ge 0.00; HfS2 −5.34.
ΔE = 2×(0.00) + 1×(−5.34) − 2×(−0.61) − 1×(0.00) = −4.12 ± 0.17 eV

IrSe2 + Zr = Ir + ZrSe2
Formation energies (eV): IrSe2 −1.16; Zr 0.00; Ir 0.00; ZrSe2 −4.56.
ΔE = 1×(0.00) + 1×(−4.56) − 1×(−1.16) − 1×(0.00) = −3.40 ± 0.15 eV

CaF2 + SrF2: no products of lower energy found

2 AuF3 + 3 Sn = 2 Au + 3 SnF2
Formation energies (eV): AuF3 −3.837; Sn 0.000; Au 0.000; SnF2 −7.072.
ΔE = 2×(0.000) + 3×(−7.072) − 2×(−3.837) − 3×(0.000) ≈ −13.54 ± 0.2 eV

Rb2Se + Er2Se3 = 2 RbErSe2
Formation energies (eV): Rb2Se −3.75; Er2Se3 −10.80; RbErSe2 −8.10.
ΔE = 2×(−8.10) − 1×(−3.75) − 1×(−10.80) = −1.65 ± 0.2 eV

6 Tl2S + 3 Re = 10 Tl + Tl2Re3S6
Formation energies (eV): Tl2S −0.8716; Re 0.0000; Tl 0.0000; Tl2Re3S6 −5.9565.
ΔE = 10×(0.0000) + 1×(−5.9565) − 6×(−0.8716) − 3×(0.0000) ≈ −0.73 ± 0.7 eV